# Crystal structures (calculated, ±5 kJ/mol per atom)

Ca3AlFeZr2SiO12
Space group I-42d (No. 122), 160 atoms in the conventional cell
Cell: a = 12.553 Å, c = 12.385 Å
Ca ×8 at 0.2500 0.8739 0.3750; neighbours 8 O at 2.39–2.68 Å
Ca ×8 at 0.8770 0.2500 0.1250; neighbours 8 O at 2.37–2.63 Å
Ca ×8 at 0.5000 0.5000 0.7500; neighbours 8 O at 2.43–2.54 Å
Zr ×16 at 0.7518 0.4997 0.1253; neighbours 6 O at 2.06–2.13 Å
Al ×8 at 0.7500 0.3745 0.3750; neighbours 4 O at 1.77 Å
Fe ×8 at 0.2500 0.1257 0.3750; neighbours 4 O at 1.87 Å
Si ×4 at 0.5000 0.0000 0.2500; neighbours 4 O at 1.64 Å
Si ×4 at 0.0000 0.0000 0.0000; neighbours 4 O at 1.64 Å
O ×16 at 0.3103 0.0271 0.4713; neighbours 1 Fe at 1.88 Å, 1 Zr at 2.07 Å, 2 Ca at 2.39–2.43 Å
O ×16 at 0.2248 0.6528 0.6803; neighbours 1 Fe at 1.87 Å, 1 Zr at 2.06 Å, 2 Ca at 2.37–2.46 Å
O ×16 at 0.0906 0.9523 0.0817; neighbours 1 Si at 1.64 Å, 1 Zr at 2.13 Å, 2 Ca at 2.45–2.63 Å
O ×16 at 0.6977 0.4659 0.2790; neighbours 1 Al at 1.78 Å, 1 Zr at 2.07 Å, 2 Ca at 2.39–2.54 Å
O ×16 at 0.2837 0.3469 0.5764; neighbours 1 Al at 1.77 Å, 1 Zr at 2.06 Å, 2 Ca at 2.40–2.56 Å
O ×16 at 0.4064 0.0432 0.1690; neighbours 1 Si at 1.64 Å, 1 Zr at 2.13 Å, 2 Ca at 2.46–2.68 Å
Volume 243.9 Å³ per formula unit, formation energy -6477 kJ/mol
Same arrangement of atoms: Ca3AlFeHf2SiO12

Li9Co5Mn2O16
Space group P1 (No. 1), 32 atoms in the conventional cell
Cell: a = 2.835 Å, b = 7.974 Å, c = 11.519 Å, α = 90.76 °, β = 91.02 °, γ = 90.12 °
Li ×1 at 0.9831 0.9815 0.2623; neighbours 6 O at 1.99–2.24 Å
Li ×1 at 0.5091 0.7511 0.6076; neighbours 6 O at 1.87–2.25 Å
Li ×1 at 0.9812 0.4956 0.0117; neighbours 6 O at 2.00–2.34 Å
Li ×1 at 0.4915 0.2507 0.3766; neighbours 6 O at 1.96–2.14 Å
Li ×1 at 0.0202 0.0050 0.7401; neighbours 6 O at 2.03–2.16 Å
Li ×1 at 0.4670 0.7463 0.1457; neighbours 5 O at 1.85–2.22 Å
Li ×1 at 0.9994 0.5178 0.4876; neighbours 6 O at 2.01–2.24 Å
Li ×1 at 0.5199 0.2541 0.8705; neighbours 6 O at 2.05–2.27 Å
Li ×1 at 0.4908 0.7503 0.3753; neighbours 6 O at 2.02–2.04 Å
Mn ×1 at 0.9948 0.0023 0.0044; neighbours 6 O at 1.86–2.18 Å
Mn ×1 at 0.5297 0.7474 0.8705; neighbours 6 O at 1.89–1.93 Å
Co ×1 at 0.0195 0.4992 0.7466; neighbours 6 O at 1.89–1.95 Å
Co ×1 at 0.4757 0.2503 0.1288; neighbours 6 O at 1.89–1.97 Å
Co ×1 at 0.0002 0.9962 0.4982; neighbours 6 O at 1.81–1.96 Å
Co ×1 at 0.9848 0.5042 0.2535; neighbours 6 O at 1.82–1.96 Å
Co ×1 at 0.5104 0.2512 0.6236; neighbours 6 O at 1.90–1.94 Å
O ×1 at 0.4464 0.0069 0.1233; neighbours 2 Mn at 1.86–2.09 Å, 1 Co at 1.94 Å, 3 Li at 2.10–2.20 Å
O ×1 at 0.0013 0.7688 0.5019; neighbours 1 Co at 1.81 Å, 5 Li at 1.87–2.04 Å
O ×1 at 0.5267 0.5104 0.8620; neighbours 1 Mn at 1.89 Å, 2 Co at 1.94 Å, 3 Li at 2.05–2.34 Å
O ×1 at 0.9836 0.2599 0.2378; neighbours 3 Co at 1.89–1.95 Å, 3 Li at 2.14–2.24 Å
O ×1 at 0.5085 0.0129 0.6139; neighbours 3 Co at 1.90–1.95 Å, 3 Li at 2.03–2.09 Å
O ×1 at 0.0348 0.7510 0.9831; neighbours 3 Mn at 1.91–2.02 Å, 2 Li at 2.07–2.22 Å
O ×1 at 0.4914 0.4957 0.3616; neighbours 2 Co at 1.89 Å, 4 Li at 1.96–2.04 Å
O ×1 at 0.0187 0.2625 0.7386; neighbours 3 Co at 1.89–1.94 Å, 3 Li at 2.05–2.10 Å
O ×1 at 0.4938 0.0051 0.3910; neighbours 2 Co at 1.88 Å, 4 Li at 1.97–2.06 Å
O ×1 at 0.0226 0.7416 0.7590; neighbours 2 Mn at 1.91 Å, 1 Co at 1.94 Å, 3 Li at 2.11–2.25 Å
O ×1 at 0.4804 0.4876 0.1369; neighbours 3 Co at 1.89–1.96 Å, 3 Li at 2.00–2.06 Å
O ×1 at 0.0025 0.2416 0.5140; neighbours 3 Co at 1.90–1.96 Å, 3 Li at 2.12–2.23 Å
O ×1 at 0.5501 0.9855 0.8758; neighbours 3 Mn at 1.90–2.18 Å, 3 Li at 2.08–2.16 Å
O ×1 at 0.9785 0.7323 0.2498; neighbours 1 Co at 1.82 Å, 5 Li at 1.85–2.03 Å
O ×1 at 0.5118 0.4908 0.6370; neighbours 3 Co at 1.90–1.92 Å, 3 Li at 2.11–2.24 Å
O ×1 at 0.9715 0.2443 0.0113; neighbours 1 Mn at 1.93 Å, 2 Co at 1.95–1.97 Å, 3 Li at 2.00–2.27 Å
Volume 260.3 Å³ per formula unit, formation energy -5668 kJ/mol

ZnH2SO5
Space group C2/c (No. 15), 36 atoms in the conventional cell
Cell: a = 6.825 Å, b = 7.648 Å, c = 7.469 Å, β = 116.42 °
Zn ×4 at 0.7500 0.7500 0.0000; neighbours 6 O at 2.05–2.15 Å
H ×8 at 0.9135 0.5396 0.2949; neighbours 1 O at 0.98 Å
S ×4 at 0.0000 0.0916 0.2500; neighbours 4 O at 1.46–1.48 Å
O ×8 at 0.9821 0.2006 0.4027; neighbours 1 S at 1.46 Å, 1 Zn at 2.05 Å
O ×8 at 0.3033 0.4788 0.1583; neighbours 1 S at 1.48 Å, 1 Zn at 2.05 Å
O ×4 at 0.0000 0.6148 0.2500; neighbours 2 H at 0.98 Å, 2 Zn at 2.15 Å
Volume 87.3 Å³ per formula unit, formation energy -1351 kJ/mol

MgGdAu2
Space group Fm-3m (No. 225), 16 atoms in the conventional cell
Cell: a = 6.895 Å
Gd ×4 at 0.0000 0.0000 0.5000; neighbours 8 Au at 2.99 Å, 6 Mg at 3.45 Å, 12 Gd at 4.88 Å
Mg ×4 at 0.0000 0.5000 0.5000; neighbours 8 Au at 2.99 Å, 6 Gd at 3.45 Å
Au ×8 at 0.2500 0.2500 0.7500; neighbours 4 Mg at 2.99 Å, 4 Gd at 2.99 Å
Volume 81.9 Å³ per formula unit, formation energy -268 kJ/mol
Same arrangement of atoms: ThCu2Al, NdCu2In

Li2H12C8N2O13
Space group P2_1/m (No. 11), 74 atoms in the conventional cell
Cell: a = 6.631 Å, b = 11.735 Å, c = 8.694 Å, β = 101.96 °
Li ×2 at 0.8772 0.7500 0.0606; neighbours 5 O at 1.94–2.25 Å
Li ×2 at 0.3392 0.7500 0.0551; neighbours 4 O at 1.97–2.11 Å, 1 N at 2.12 Å
H ×4 at 0.7618 0.5358 0.0036; neighbours 1 O at 0.97 Å
H ×4 at 0.5265 0.6842 0.8476; neighbours 1 O at 0.97 Å
H ×4 at 0.1240 0.6838 0.3388; neighbours 1 O at 0.97 Å
H ×4 at 0.9742 0.1852 0.1616; neighbours 1 O at 0.98 Å
H ×4 at 0.6619 0.0537 0.3899; neighbours 1 O at 1.07 Å
H ×4 at 0.9349 0.5388 0.1514; neighbours 1 O at 0.97 Å
C ×4 at 0.7415 0.6510 0.4921; neighbours 1 N at 1.33 Å, 2 C at 1.41–1.53 Å
C ×4 at 0.6076 0.6513 0.3433; neighbours 1 N at 1.32 Å, 2 C at 1.41–1.53 Å
C ×4 at 0.8272 0.5477 0.5916; neighbours 2 O at 1.23–1.27 Å, 1 C at 1.53 Å
C ×4 at 0.5073 0.5537 0.2390; neighbours 2 O at 1.22–1.30 Å, 1 C at 1.53 Å
N ×2 at 0.8025 0.7500 0.5609; neighbours 2 C at 1.33 Å
N ×2 at 0.5462 0.7500 0.2759; neighbours 2 C at 1.32 Å, 1 Li at 2.12 Å
O ×2 at 0.0751 0.7500 0.2751; neighbours 2 H at 0.97 Å, 1 Li at 2.05 Å
O ×2 at 0.0690 0.7500 0.9077; neighbours 2 H at 0.98 Å, 2 Li at 1.97–2.02 Å
O ×4 at 0.5562 0.0507 0.2795; neighbours 1 H at 1.07 Å, 1 C at 1.30 Å
O ×4 at 0.7807 0.0516 0.5358; neighbours 1 C at 1.27 Å
O ×4 at 0.3800 0.5774 0.1209; neighbours 1 C at 1.22 Å, 1 Li at 2.11 Å
O ×4 at 0.8361 0.5872 0.0827; neighbours 2 H at 0.97 Å, 1 Li at 1.94 Å
O ×2 at 0.5534 0.7500 0.9160; neighbours 2 H at 0.97 Å, 2 Li at 2.05–2.25 Å
O ×4 at 0.9358 0.5657 0.7222; neighbours 1 C at 1.23 Å
Volume 330.9 Å³ per formula unit, formation energy -3658 kJ/mol

Li4Mn2Ti3Nb3O16
Space group P1 (No. 1), 28 atoms in the conventional cell
Cell: a = 5.933 Å, b = 6.006 Å, c = 9.936 Å, α = 89.25 °, β = 89.90 °, γ = 60.71 °
Li ×1 at 0.3429 0.3246 0.8965; neighbours 4 O at 1.94–2.09 Å
Li ×1 at 0.9851 0.0224 0.9956; neighbours 4 O at 1.80–1.97 Å
Li ×1 at 0.0038 0.0023 0.4954; neighbours 4 O at 1.80–1.96 Å
Li ×1 at 0.6667 0.6731 0.3895; neighbours 4 O at 1.97–2.08 Å
Ti ×1 at 0.6600 0.1979 0.2267; neighbours 6 O at 1.83–2.22 Å
Ti ×1 at 0.1811 0.1609 0.2162; neighbours 6 O at 1.93–2.10 Å
Ti ×1 at 0.8654 0.3219 0.7188; neighbours 6 O at 1.86–2.13 Å
Mn ×1 at 0.3218 0.3518 0.4969; neighbours 6 O at 2.08–2.37 Å
Mn ×1 at 0.6529 0.6652 0.0021; neighbours 6 O at 2.09–2.45 Å
Nb ×1 at 0.1397 0.6647 0.2054; neighbours 6 O at 1.88–2.15 Å
Nb ×1 at 0.7941 0.8472 0.7067; neighbours 6 O at 1.91–2.14 Å, 1 Nb at 2.69 Å
Nb ×1 at 0.3594 0.8112 0.7170; neighbours 6 O at 1.94–2.13 Å, 1 Nb at 2.69 Å
O ×1 at 0.6869 0.1536 0.6033; neighbours 1 Nb at 1.91 Å, 1 Li at 1.96 Å, 1 Ti at 2.13 Å, 1 Mn at 2.16 Å
O ×1 at 0.4880 0.0407 0.3259; neighbours 2 Ti at 1.93–1.95 Å, 1 Li at 2.02 Å, 1 Mn at 2.37 Å
O ×1 at 0.3478 0.3397 0.1063; neighbours 1 Nb at 2.00 Å, 2 Ti at 2.01–2.08 Å, 1 Li at 2.09 Å
O ×1 at 0.9943 0.9936 0.3149; neighbours 1 Li at 1.80 Å, 2 Ti at 1.95–2.06 Å, 1 Nb at 2.05 Å
O ×1 at 0.9936 0.0041 0.8145; neighbours 1 Li at 1.80 Å, 1 Ti at 1.91 Å, 2 Nb at 2.13 Å
O ×1 at 0.1648 0.1491 0.6078; neighbours 1 Ti at 1.92 Å, 1 Li at 1.95 Å, 1 Nb at 2.07 Å, 1 Mn at 2.15 Å
O ×1 at 0.4886 0.4892 0.3247; neighbours 1 Ti at 1.83 Å, 1 Li at 1.98 Å, 1 Nb at 2.15 Å, 1 Mn at 2.31 Å
O ×1 at 0.0303 0.4911 0.3335; neighbours 1 Nb at 1.94 Å, 1 Li at 1.97 Å, 1 Ti at 2.10 Å, 1 Mn at 2.21 Å
O ×1 at 0.8476 0.3117 0.1098; neighbours 1 Li at 1.91 Å, 2 Ti at 1.94–2.02 Å, 1 Mn at 2.13 Å
O ×1 at 0.1477 0.6953 0.5999; neighbours 1 Li at 1.90 Å, 2 Nb at 2.07–2.12 Å, 1 Mn at 2.08 Å
O ×1 at 0.9730 0.5091 0.8212; neighbours 1 Ti at 1.86 Å, 1 Li at 2.05 Å, 1 Nb at 2.09 Å, 1 Mn at 2.45 Å
O ×1 at 0.5276 0.5031 0.8263; neighbours 1 Nb at 1.94 Å, 1 Li at 1.99 Å, 1 Ti at 2.06 Å, 1 Mn at 2.30 Å
O ×1 at 0.6856 0.6235 0.5972; neighbours 1 Ti at 1.98 Å, 2 Nb at 2.07 Å, 1 Li at 2.08 Å
O ×1 at 0.8361 0.8481 0.1031; neighbours 1 Nb at 1.88 Å, 1 Li at 1.97 Å, 1 Mn at 2.14 Å, 1 Ti at 2.22 Å
O ×1 at 0.5119 0.9676 0.8484; neighbours 1 Li at 1.94 Å, 2 Nb at 2.04–2.07 Å, 1 Mn at 2.19 Å
O ×1 at 0.3019 0.8403 0.1042; neighbours 1 Li at 1.96 Å, 1 Nb at 2.00 Å, 1 Ti at 2.04 Å, 1 Mn at 2.09 Å
Volume 308.8 Å³ per formula unit, formation energy -7371 kJ/mol

ScNbOs2
Space group Fm-3m (No. 225), 16 atoms in the conventional cell
Cell: a = 6.344 Å
Sc ×4 at 0.5000 0.5000 0.0000; neighbours 8 Os at 2.75 Å, 6 Nb at 3.17 Å
Nb ×4 at 0.0000 0.5000 0.0000; neighbours 8 Os at 2.75 Å, 6 Sc at 3.17 Å
Os ×8 at 0.7500 0.7500 0.2500; neighbours 4 Nb at 2.75 Å, 4 Sc at 2.75 Å, 6 Os at 3.17 Å
Volume 63.8 Å³ per formula unit, formation energy -170 kJ/mol
Same arrangement of atoms: MgRu2Sb, YScPd2, Mg2RhPd, HfRh2Zn

Li2NiVP2O8
Space group P2_1/m (No. 11), 28 atoms in the conventional cell
Cell: a = 4.666 Å, b = 5.895 Å, c = 10.130 Å, β = 90.00 °
Li ×2 at 0.0000 0.0000 0.0000; neighbours 6 O at 2.07–2.19 Å
Li ×2 at 0.5000 0.0000 0.5000; neighbours 6 O at 2.08–2.12 Å
V ×2 at 0.5161 0.7500 0.2276; neighbours 6 O at 2.10–2.16 Å
Ni ×2 at 0.9800 0.7500 0.7236; neighbours 6 O at 2.04–2.13 Å
P ×2 at 0.5902 0.2500 0.0952; neighbours 4 O at 1.52–1.55 Å
P ×2 at 0.0822 0.7500 0.4110; neighbours 4 O at 1.52–1.56 Å
O ×2 at 0.2938 0.7500 0.0465; neighbours 1 P at 1.53 Å, 2 Li at 2.07 Å, 1 V at 2.11 Å
O ×2 at 0.2650 0.2500 0.1025; neighbours 1 P at 1.52 Å, 1 Ni at 2.10 Å, 2 Li at 2.19 Å
O ×2 at 0.7573 0.7500 0.4076; neighbours 1 P at 1.52 Å, 2 Li at 2.12 Å, 1 V at 2.14 Å
O ×2 at 0.7940 0.2500 0.4486; neighbours 1 P at 1.54 Å, 1 Ni at 2.04 Å, 2 Li at 2.08 Å
O ×4 at 0.7326 0.0441 0.1651; neighbours 1 P at 1.55 Å, 1 Li at 2.10 Å, 1 V at 2.10 Å, 1 Ni at 2.13 Å
O ×4 at 0.2195 0.5427 0.3392; neighbours 1 P at 1.56 Å, 1 Ni at 2.06 Å, 1 Li at 2.10 Å, 1 V at 2.16 Å
Volume 139.3 Å³ per formula unit, formation energy -3286 kJ/mol